Relaxed crystal structure (computed, machine-learned potential, ±5 kJ/mol per atom)

### Ce2Zn17
Space group P6_3/mmc (No. 194), 38 atoms in the conventional cell
Cell: a = 9.022 Å, c = 8.820 Å
Ce ×2 at 0.3333 0.6667 0.7500; neighbours 20 Zn at 3.11–3.41 Å
Ce ×2 at 0.0000 0.0000 0.2500; neighbours 18 Zn at 3.18–3.48 Å, 2 Ce at 4.41 Å
Zn ×12 at 0.3299 0.9583 0.2500; neighbours 10 Zn at 2.60–2.95 Å, 2 Ce at 3.18–3.22 Å
Zn ×6 at 0.5000 0.0000 0.0000; neighbours 10 Zn at 2.60–2.76 Å, 2 Ce at 3.41 Å
Zn ×4 at 0.3333 0.6667 0.1030; neighbours 13 Zn at 2.59–2.95 Å, 1 Ce at 3.11 Å
Zn ×12 at 0.1626 0.3252 0.9806; neighbours 9 Zn at 2.56–2.88 Å, 3 Ce at 3.25–3.48 Å
Volume 310.9 Å³ per formula unit, formation energy -511 kJ/mol
Same arrangement of atoms: Tm2Zn17, Tm2Co17, Pu2Co17, Nd2Zn17


Relaxed crystal structures (±0.05 eV/atom)

### MnTiH12O6F6
Space group R-3 (No. 148), 78 atoms in the conventional cell
Cell: a = 9.826 Å, c = 9.870 Å
Ti ×3 at 0.3333 0.6667 0.1667; neighbours 6 F at 1.86 Å
Mn ×3 at 0.6667 0.3333 0.3333; neighbours 6 O at 2.17 Å
H ×18 at 0.3966 0.5320 0.8890; neighbours 1 O at 0.97 Å
H ×18 at 0.9761 0.4565 0.2353; neighbours 1 O at 0.97 Å
O ×18 at 0.0978 0.8919 0.1293; neighbours 2 H at 0.97 Å, 1 Mn at 2.17 Å
F ×18 at 0.3436 0.8260 0.2763; neighbours 1 Ti at 1.86 Å
Volume 275.1 Å³ per formula unit, formation energy -1.813 eV/atom

---

### Ni3Pt2Sn4
Space group P3m1 (No. 156), 9 atoms in the conventional cell
Cell: a = 4.145 Å, c = 10.397 Å
Ni ×1 at 0.3333 0.6667 0.1283; neighbours 5 Sn at 2.39–2.75 Å, 3 Ni at 2.70 Å, 3 Pt at 2.77 Å
Ni ×1 at 0.6667 0.3333 0.2488; neighbours 2 Pt at 2.61–2.64 Å, 6 Sn at 2.67–2.74 Å, 3 Ni at 2.70 Å
Ni ×1 at 0.6667 0.3333 0.7473; neighbours 2 Pt at 2.57 Å, 6 Sn at 2.68 Å
Sn ×1 at 0.3333 0.6667 0.3777; neighbours 4 Ni at 2.59–2.74 Å, 3 Pt at 2.71 Å
Sn ×1 at 0.3333 0.6667 0.8637; neighbours 4 Ni at 2.68–2.75 Å, 3 Pt at 2.75 Å, 3 Sn at 3.41 Å
Sn ×1 at 0.0000 0.0000 0.1346; neighbours 6 Ni at 2.39–2.67 Å, 3 Pt at 2.80 Å
Sn ×1 at 0.0000 0.0000 0.6299; neighbours 3 Ni at 2.69 Å, 3 Pt at 2.75 Å, 3 Sn at 3.41 Å
Pt ×1 at 0.6667 0.3333 0.9949; neighbours 5 Ni at 2.57–2.77 Å, 6 Sn at 2.75–2.80 Å
Pt ×1 at 0.6667 0.3333 0.4998; neighbours 2 Ni at 2.57–2.61 Å, 6 Sn at 2.71–2.75 Å
Volume 154.7 Å³ per formula unit, formation energy -0.408 eV/atom